Crystal structures (computed, ±5 kJ/mol per atom)

### Cu2H5BO6
Space group Pnma (No. 62), 56 atoms in the conventional cell
Cell: a = 9.382 Å, b = 5.851 Å, c = 8.548 Å
Cu ×8 at 0.7510 0.4981 0.9232; neighbours 4 O at 1.93–1.97 Å
B ×4 at 0.5141 0.7500 0.6675; neighbours 3 O at 1.35–1.38 Å
H ×8 at 0.5220 0.4235 0.6724; neighbours 1 O at 0.98 Å
H ×4 at 0.9519 0.2500 0.5082; neighbours 1 O at 0.98 Å
H ×4 at 0.8500 0.2500 0.7159; neighbours 1 O at 0.99 Å
H ×4 at 0.3490 0.7500 0.8815; neighbours 1 O at 0.97 Å
O ×4 at 0.6522 0.7500 0.0205; neighbours 1 H at 0.98 Å, 2 Cu at 1.93 Å
O ×4 at 0.8702 0.7500 0.8445; neighbours 1 B at 1.35 Å, 2 Cu at 1.97 Å
O ×4 at 0.3662 0.2500 0.6692; neighbours 1 H at 0.99 Å, 2 Cu at 1.97 Å
O ×4 at 0.8631 0.7500 0.5060; neighbours 1 H at 0.97 Å, 2 Cu at 1.94 Å
O ×8 at 0.5909 0.5494 0.6751; neighbours 1 H at 0.98 Å, 1 B at 1.38 Å
Volume 117.3 Å³ per formula unit, formation energy -1795 kJ/mol

### Ho15C19
Space group P4/mnc (No. 128), 68 atoms in the conventional cell
Cell: a = 8.058 Å, c = 15.301 Å
Ho ×8 at 0.7037 0.9071 0.5000; neighbours 6 C at 2.48–2.62 Å, 12 Ho at 3.45–3.67 Å
Ho ×16 at 0.7853 0.5982 0.6503; neighbours 8 C at 2.30–3.15 Å, 12 Ho at 3.33–4.69 Å
Ho ×4 at 0.0000 0.0000 0.3304; neighbours 10 C at 2.55–3.30 Å, 12 Ho at 3.61–3.68 Å
Ho ×2 at 0.5000 0.5000 0.5000; neighbours 6 C at 2.51–2.57 Å, 12 Ho at 3.35–3.67 Å
C ×8 at 0.6015 0.1975 0.5000; neighbours 6 Ho at 2.30–2.60 Å
C ×16 at 0.6973 0.9043 0.6711; neighbours 1 C at 1.34 Å, 6 Ho at 2.56–3.15 Å
C ×8 at 0.6506 0.8494 0.7500; neighbours 2 C at 1.34 Å, 6 Ho at 2.57–3.30 Å
C ×4 at 0.5000 0.5000 0.6638; neighbours 6 Ho at 2.44–2.55 Å
C ×2 at 0.5000 0.5000 0.0000; neighbours 6 Ho at 2.50–2.60 Å
Volume 496.7 Å³ per formula unit, formation energy -1589 kJ/mol

### GaN
Space group P1 (No. 1), 100 atoms in the conventional cell
Cell: a = 11.447 Å, b = 11.452 Å, c = 11.469 Å, α = 89.59 °, β = 88.07 °, γ = 84.81 °
Ga: neighbours 1 to 4 N at 1.83–2.38 Å, 0 to 1 Ga at 2.38–2.48 Å
N: neighbours 0 to 2 N at 1.10–1.40 Å, 0 to 4 Ga at 1.83–2.38 Å
Volume 29.9 Å³ per formula unit, formation energy 29 kJ/mol

### CNSO2F3
Space group P2_1/c (No. 14), 96 atoms in the conventional cell
Cell: a = 5.042 Å, b = 15.558 Å, c = 16.495 Å, β = 95.93 °
C ×4 at 0.5105 0.4081 0.6845; neighbours 1 O at 1.19 Å, 1 F at 1.32 Å, 1 N at 1.38 Å
C ×4 at 0.6526 0.6733 0.9117; neighbours 1 O at 1.19 Å, 1 F at 1.33 Å, 1 N at 1.38 Å
C ×4 at 0.0774 0.5396 0.7959; neighbours 1 O at 1.19 Å, 1 F at 1.33 Å, 1 N at 1.38 Å
S ×4 at 0.2043 0.6055 0.4298; neighbours 1 O at 1.40 Å, 1 N at 1.49 Å, 2 F at 1.52 Å
S ×4 at 0.0389 0.1529 0.8094; neighbours 1 O at 1.40 Å, 1 N at 1.49 Å, 2 F at 1.52 Å
S ×4 at 0.6114 0.1526 0.4696; neighbours 1 O at 1.40 Å, 1 N at 1.50 Å, 2 F at 1.52 Å
N ×4 at 0.5473 0.2990 0.0437; neighbours 1 C at 1.38 Å, 1 S at 1.50 Å
N ×4 at 0.7307 0.1272 0.1539; neighbours 1 C at 1.38 Å, 1 S at 1.49 Å
N ×4 at 0.1057 0.4252 0.2630; neighbours 1 C at 1.38 Å, 1 S at 1.49 Å
O ×4 at 0.2026 0.8106 0.5770; neighbours 1 S at 1.40 Å
O ×4 at 0.2398 0.3125 0.3645; neighbours 1 S at 1.40 Å
O ×4 at 0.8117 0.8827 0.4245; neighbours 1 C at 1.19 Å
O ×4 at 0.3544 0.4597 0.6551; neighbours 1 C at 1.19 Å
O ×4 at 0.0069 0.1486 0.0395; neighbours 1 S at 1.40 Å
O ×4 at 0.7070 0.0640 0.6782; neighbours 1 C at 1.19 Å
F ×4 at 0.5503 0.3903 0.5081; neighbours 1 S at 1.52 Å
F ×4 at 0.4878 0.1258 0.2570; neighbours 1 C at 1.32 Å
F ×4 at 0.9739 0.0321 0.3227; neighbours 1 C at 1.33 Å
F ×4 at 0.9173 0.2765 0.2534; neighbours 1 S at 1.52 Å
F ×4 at 0.3079 0.9393 0.5089; neighbours 1 S at 1.52 Å
F ×4 at 0.2101 0.6378 0.6474; neighbours 1 S at 1.52 Å
F ×4 at 0.3596 0.1291 0.4155; neighbours 1 S at 1.52 Å
F ×4 at 0.3472 0.2767 0.1539; neighbours 1 C at 1.33 Å
F ×4 at 0.8345 0.0084 0.0612; neighbours 1 S at 1.53 Å
Volume 107.2 Å³ per formula unit, formation energy -891 kJ/mol

Polymorphs of Mg6CuB (±5 kJ/mol)

A) Amm2, 147.7 Å³ per formula unit, relative energy 14.5 kJ/mol; a = 3.289 Å, b = 8.742 Å, c = 10.275 Å
   Mg (0.500, 0.336, 0.148): 2 B at 2.52 Å, 10 Mg at 2.88–3.38 Å, 1 Cu at 2.96 Å
   Mg (0.500, 0.500, 0.858): 2 B at 2.39 Å, 10 Mg at 2.89–3.31 Å
   Mg (0.000, 0.233, 0.904): 2 Cu at 2.62 Å, 1 B at 2.65 Å, 9 Mg at 2.89–3.29 Å
   Mg (0.000, 0.500, 0.612): 2 Cu at 2.73 Å, 10 Mg at 2.96–3.38 Å
   Cu (0.500, 0.500, 0.400): 8 Mg at 2.62–2.96 Å, 2 Cu at 3.29 Å
   B (0.000, 0.500, 0.027): 8 Mg at 2.39–2.65 Å
B) Pmc2_1, 150.1 Å³ per formula unit, relative energy 0.0 kJ/mol; a = 3.044 Å, b = 10.844 Å, c = 9.093 Å
   Mg (0.000, 0.848, 0.600): 1 B at 2.39 Å, 1 Cu at 2.67 Å, 10 Mg at 3.04–3.27 Å
   Mg (0.000, 0.428, 0.554): 1 Cu at 2.80 Å, 12 Mg at 3.04–3.50 Å
   Mg (0.500, 0.002, 0.362): 2 B at 2.45 Å, 2 Cu at 2.76 Å, 8 Mg at 2.89–3.27 Å
   Mg (0.500, 0.657, 0.386): 2 B at 2.42 Å, 11 Mg at 2.99–3.50 Å
   Mg (0.500, 0.617, 0.754): 2 Cu at 2.67 Å, 10 Mg at 3.04–3.38 Å
   Mg (0.500, 0.824, 0.124): 2 B at 2.47 Å, 2 Cu at 2.69 Å, 7 Mg at 2.89–3.19 Å
   Cu (0.000, 0.787, 0.884): 8 Mg at 2.67–2.80 Å, 2 Cu at 3.04 Å
   B (0.000, 0.826, 0.338): 7 Mg at 2.39–2.47 Å